# Crystal structures (calculated, machine-learned potential, ±0.03 eV/atom)

CoVP2O8
Space group P2_1/m (No. 11), 24 atoms in the conventional cell
Cell: a = 4.775 Å, b = 5.779 Å, c = 9.687 Å, β = 91.49 °
V ×2; neighbours 6 O at 1.78–2.05 Å
Co ×2; neighbours 6 O at 1.96–2.19 Å
P ×2; neighbours 4 O at 1.49–1.58 Å
P ×2; neighbours 4 O at 1.48–1.57 Å
O ×2; neighbours 1 P at 1.58 Å, 1 V at 1.78 Å
O ×2; neighbours 1 P at 1.49 Å, 1 Co at 1.96 Å
O ×4; neighbours 1 P at 1.54 Å, 1 V at 2.05 Å, 1 Co at 2.19 Å
O ×4; neighbours 1 P at 1.57 Å, 1 V at 1.98 Å, 1 Co at 2.12 Å
O ×2; neighbours 1 P at 1.54 Å, 1 V at 1.83 Å
O ×2; neighbours 1 P at 1.48 Å, 1 Co at 1.99 Å
Volume 133.6 Å³ per formula unit, formation energy -2.291 eV/atom

Co3VP4O16
Space group Pm (No. 6), 24 atoms in the conventional cell
Cell: a = 4.746 Å, b = 5.737 Å, c = 9.659 Å, β = 91.50 °
V ×1; neighbours 6 O at 1.80–2.02 Å
Co ×1; neighbours 6 O at 1.83–2.12 Å
Co ×1; neighbours 6 O at 1.94–2.16 Å
Co ×1; neighbours 6 O at 1.93–2.13 Å
P ×1; neighbours 4 O at 1.50–1.58 Å
P ×1; neighbours 4 O at 1.49–1.56 Å
P ×1; neighbours 4 O at 1.49–1.57 Å
P ×1; neighbours 4 O at 1.49–1.56 Å
O ×1; neighbours 1 P at 1.58 Å, 1 V at 1.80 Å
O ×2; neighbours 1 P at 1.54 Å, 2 Co at 2.10–2.13 Å
O ×1; neighbours 1 P at 1.49 Å, 1 Co at 1.94 Å
O ×1; neighbours 1 P at 1.52 Å, 1 Co at 1.84 Å
O ×2; neighbours 1 P at 1.56 Å, 1 V at 1.99 Å, 1 Co at 2.12 Å
O ×1; neighbours 1 P at 1.49 Å, 1 Co at 1.97 Å
O ×1; neighbours 1 P at 1.49 Å, 1 Co at 1.97 Å
O ×2; neighbours 1 P at 1.57 Å, 2 Co at 1.96–2.12 Å
O ×1; neighbours 1 P at 1.53 Å, 1 V at 1.85 Å
O ×1; neighbours 1 P at 1.50 Å, 1 Co at 1.93 Å
O ×2; neighbours 1 P at 1.56 Å, 1 V at 2.02 Å, 1 Co at 2.16 Å
O ×1; neighbours 1 P at 1.54 Å, 1 Co at 1.83 Å
Volume 262.9 Å³ per formula unit, formation energy -2.095 eV/atom

CoV3P4O16
Space group P1 (No. 1), 24 atoms in the conventional cell
Cell: a = 4.757 Å, b = 5.702 Å, c = 9.751 Å, α = 89.99 °, β = 89.20 °, γ = 89.89 °
V ×1; neighbours 6 O at 1.91–2.09 Å
V ×1; neighbours 6 O at 1.89–2.04 Å
V ×1; neighbours 6 O at 1.93–2.09 Å
Co ×1; neighbours 6 O at 1.94–2.29 Å
P ×1; neighbours 4 O at 1.51–1.56 Å
P ×1; neighbours 4 O at 1.50–1.57 Å
P ×1; neighbours 4 O at 1.49–1.58 Å
P ×1; neighbours 4 O at 1.49–1.59 Å
O ×1; neighbours 1 P at 1.51 Å, 1 V at 1.94 Å
O ×1; neighbours 1 P at 1.56 Å, 1 V at 2.04 Å, 1 Co at 2.10 Å
O ×1; neighbours 1 P at 1.56 Å, 1 V at 2.04 Å, 1 Co at 2.10 Å
O ×1; neighbours 1 P at 1.51 Å, 1 V at 1.91 Å
O ×1; neighbours 1 P at 1.49 Å, 1 Co at 1.94 Å
O ×1; neighbours 1 P at 1.56 Å, 2 V at 2.07 Å
O ×1; neighbours 1 P at 1.57 Å, 2 V at 2.04–2.08 Å
O ×1; neighbours 1 P at 1.52 Å, 1 V at 1.94 Å
O ×1; neighbours 1 P at 1.51 Å, 1 V at 1.95 Å
O ×1; neighbours 1 P at 1.58 Å, 1 V at 1.90 Å, 1 Co at 2.29 Å
O ×1; neighbours 1 P at 1.58 Å, 1 V at 1.89 Å, 1 Co at 2.27 Å
O ×1; neighbours 1 P at 1.50 Å, 1 V at 1.93 Å
O ×1; neighbours 1 P at 1.52 Å, 1 V at 1.89 Å
O ×1; neighbours 1 P at 1.59 Å, 2 V at 2.00–2.07 Å
O ×1; neighbours 1 P at 1.57 Å, 2 V at 2.05–2.09 Å
O ×1; neighbours 1 P at 1.49 Å, 1 Co at 1.95 Å
Volume 264.4 Å³ per formula unit, formation energy -2.424 eV/atom

CoV5P6O24
Space group P1 (No. 1), 36 atoms in the conventional cell
Cell: a = 8.299 Å, b = 8.321 Å, c = 8.356 Å, α = 61.28 °, β = 61.43 °, γ = 61.58 °
V ×1; neighbours 6 O at 1.99–2.08 Å
V ×1; neighbours 6 O at 1.83–1.97 Å
V ×1; neighbours 6 O at 2.15–2.17 Å
V ×1; neighbours 6 O at 1.92–2.08 Å
V ×1; neighbours 6 O at 1.86–2.00 Å
Co ×1; neighbours 6 O at 1.97–2.17 Å
P ×1; neighbours 4 O at 1.48–1.56 Å
P ×1; neighbours 4 O at 1.48–1.56 Å
P ×1; neighbours 4 O at 1.48–1.56 Å
P ×1; neighbours 4 O at 1.49–1.55 Å
P ×1; neighbours 4 O at 1.51–1.55 Å
P ×1; neighbours 4 O at 1.50–1.55 Å
O ×1; neighbours 1 P at 1.53 Å, 1 V at 1.86 Å
O ×1; neighbours 1 P at 1.53 Å, 1 V at 1.86 Å
O ×1; neighbours 1 P at 1.53 Å, 1 V at 1.86 Å
O ×1; neighbours 1 P at 1.56 Å, 2 V at 2.03–2.08 Å
O ×1; neighbours 1 P at 1.48 Å, 1 Co at 1.97 Å
O ×1; neighbours 1 P at 1.56 Å, 2 V at 1.97–2.15 Å
O ×1; neighbours 1 P at 1.56 Å, 2 V at 2.05 Å
O ×1; neighbours 1 P at 1.56 Å, 2 V at 1.96–2.17 Å
O ×1; neighbours 1 P at 1.49 Å, 1 V at 1.96 Å
O ×1; neighbours 1 P at 1.56 Å, 2 V at 1.97–2.15 Å
O ×1; neighbours 1 P at 1.53 Å, 1 V at 2.03 Å, 1 Co at 2.13 Å
O ×1; neighbours 1 P at 1.51 Å, 1 V at 1.92 Å
O ×1; neighbours 1 P at 1.48 Å, 1 Co at 1.97 Å
O ×1; neighbours 1 P at 1.56 Å, 2 V at 2.02–2.08 Å
O ×1; neighbours 1 P at 1.55 Å, 2 V at 1.98–2.15 Å
O ×1; neighbours 1 P at 1.48 Å, 1 Co at 1.97 Å
O ×1; neighbours 1 P at 1.55 Å, 2 V at 1.98–2.16 Å
O ×1; neighbours 1 P at 1.53 Å, 1 V at 2.03 Å, 1 Co at 2.14 Å
O ×1; neighbours 1 P at 1.55 Å, 2 V at 2.00–2.15 Å
O ×1; neighbours 1 P at 1.50 Å, 1 V at 1.93 Å
O ×1; neighbours 1 P at 1.54 Å, 1 V at 1.99 Å, 1 Co at 2.17 Å
O ×1; neighbours 1 P at 1.53 Å, 1 V at 1.84 Å
O ×1; neighbours 1 P at 1.54 Å, 1 V at 1.83 Å
O ×1; neighbours 1 P at 1.53 Å, 1 V at 1.85 Å
Volume 421.1 Å³ per formula unit, formation energy -2.444 eV/atom

Co2V3WP6O24
Space group P1 (No. 1), 36 atoms in the conventional cell
Cell: a = 8.412 Å, b = 8.421 Å, c = 8.489 Å, α = 60.68 °, β = 60.82 °, γ = 60.98 °
V ×1; neighbours 6 O at 1.93–2.05 Å
V ×1; neighbours 6 O at 1.92–2.04 Å
V ×1; neighbours 6 O at 1.92–2.04 Å
Co ×1; neighbours 6 O at 2.11–2.24 Å
Co ×1; neighbours 6 O at 2.12–2.17 Å
P ×1; neighbours 4 O at 1.49–1.57 Å
P ×1; neighbours 4 O at 1.49–1.57 Å
P ×1; neighbours 4 O at 1.50–1.57 Å
P ×1; neighbours 4 O at 1.50–1.59 Å
P ×1; neighbours 4 O at 1.49–1.59 Å
P ×1; neighbours 4 O at 1.49–1.59 Å
W ×1; neighbours 6 O at 1.90–2.01 Å
O ×1; neighbours 1 P at 1.49 Å, 1 V at 1.93 Å
O ×1; neighbours 1 P at 1.50 Å, 1 V at 1.92 Å
O ×1; neighbours 1 P at 1.49 Å, 1 V at 1.96 Å
O ×1; neighbours 1 P at 1.53 Å, 1 V at 2.03 Å, 1 Co at 2.12 Å
O ×1; neighbours 1 P at 1.57 Å, 1 W at 1.90 Å
O ×1; neighbours 1 P at 1.53 Å, 1 V at 2.02 Å, 1 Co at 2.17 Å
O ×1; neighbours 1 P at 1.53 Å, 1 V at 2.00 Å, 1 Co at 2.16 Å
O ×1; neighbours 1 P at 1.53 Å, 1 V at 2.04 Å, 1 Co at 2.15 Å
O ×1; neighbours 1 P at 1.50 Å, 1 V at 1.92 Å
O ×1; neighbours 1 P at 1.53 Å, 1 V at 2.05 Å, 1 Co at 2.12 Å
O ×1; neighbours 1 P at 1.59 Å, 1 W at 2.01 Å, 1 Co at 2.19 Å
O ×1; neighbours 1 P at 1.49 Å, 1 V at 1.95 Å
O ×1; neighbours 1 P at 1.57 Å, 1 W at 1.91 Å
O ×1; neighbours 1 P at 1.53 Å, 1 V at 2.04 Å, 1 Co at 2.11 Å
O ×1; neighbours 1 P at 1.53 Å, 1 V at 2.04 Å, 1 Co at 2.12 Å
O ×1; neighbours 1 P at 1.57 Å, 1 W at 1.90 Å
O ×1; neighbours 1 P at 1.54 Å, 1 V at 2.01 Å, 1 Co at 2.15 Å
O ×1; neighbours 1 P at 1.59 Å, 1 W at 1.99 Å, 1 Co at 2.24 Å
O ×1; neighbours 1 P at 1.54 Å, 1 V at 1.99 Å, 1 Co at 2.17 Å
O ×1; neighbours 1 P at 1.51 Å, 1 V at 1.92 Å
O ×1; neighbours 1 P at 1.59 Å, 1 W at 2.00 Å, 1 Co at 2.21 Å
O ×1; neighbours 1 P at 1.49 Å, 1 V at 1.97 Å
O ×1; neighbours 1 P at 1.50 Å, 1 V at 1.94 Å
O ×1; neighbours 1 P at 1.51 Å, 1 V at 1.93 Å
Volume 433.1 Å³ per formula unit, formation energy -2.374 eV/atom

Co3WP6O24
Space group R3 (No. 146), 102 atoms in the conventional cell
Cell: a = 8.227 Å, c = 21.699 Å
Co ×3; neighbours 6 O at 1.92–1.97 Å
Co ×3; neighbours 6 O at 1.95–1.98 Å
Co ×3; neighbours 6 O at 1.85–1.86 Å
P ×9; neighbours 4 O at 1.50–1.56 Å
P ×9; neighbours 4 O at 1.50–1.59 Å
W ×3; neighbours 6 O at 1.87–1.90 Å
O ×9; neighbours 1 P at 1.50 Å, 1 Co at 1.98 Å
O ×9; neighbours 1 P at 1.50 Å, 1 Co at 1.92 Å
O ×9; neighbours 1 P at 1.50 Å, 1 Co at 1.95 Å
O ×9; neighbours 1 P at 1.56 Å, 1 W at 1.90 Å
O ×9; neighbours 1 P at 1.51 Å, 1 Co at 1.97 Å
O ×9; neighbours 1 P at 1.59 Å, 1 W at 1.87 Å
O ×9; neighbours 1 P at 1.53 Å, 1 Co at 1.86 Å
O ×9; neighbours 1 P at 1.55 Å, 1 Co at 1.85 Å
Volume 424.0 Å³ per formula unit, formation energy -1.868 eV/atom

CoWP2O8
Space group P2_1/m (No. 11), 24 atoms in the conventional cell
Cell: a = 4.805 Å, b = 5.829 Å, c = 9.900 Å, β = 91.85 °
Co ×2; neighbours 6 O at 1.96–2.30 Å
P ×2; neighbours 4 O at 1.49–1.58 Å
P ×2; neighbours 4 O at 1.49–1.58 Å
W ×2; neighbours 6 O at 1.99–2.09 Å
O ×2; neighbours 1 P at 1.51 Å, 1 W at 2.07 Å
O ×2; neighbours 1 P at 1.49 Å, 1 Co at 1.98 Å
O ×2; neighbours 1 P at 1.51 Å, 1 W at 2.02 Å
O ×2; neighbours 1 P at 1.49 Å, 1 Co at 1.96 Å
O ×4; neighbours 1 P at 1.58 Å, 1 W at 1.99 Å, 1 Co at 2.30 Å
O ×4; neighbours 1 P at 1.58 Å, 1 W at 2.09 Å, 1 Co at 2.12 Å
Volume 138.6 Å³ per formula unit, formation energy -2.096 eV/atom

ZnCoPO5
Space group P-1 (No. 2), 16 atoms in the conventional cell
Cell: a = 5.203 Å, b = 5.435 Å, c = 6.775 Å, α = 106.07 °, β = 106.51 °, γ = 97.93 °
Zn ×2; neighbours 5 O at 1.97–2.20 Å
Co ×1; neighbours 6 O at 1.81–2.13 Å
Co ×1; neighbours 6 O at 1.81–2.09 Å
P ×2; neighbours 4 O at 1.53–1.56 Å
O ×2; neighbours 1 P at 1.53 Å, 1 Co at 2.09 Å, 1 Zn at 2.14 Å
O ×2; neighbours 1 P at 1.56 Å, 1 Zn at 2.12 Å, 1 Co at 2.13 Å
O ×2; neighbours 1 P at 1.53 Å, 1 Co at 2.05 Å, 1 Zn at 2.20 Å
O ×2; neighbours 1 P at 1.55 Å, 1 Zn at 2.03 Å, 1 Co at 2.07 Å
O ×2; neighbours 2 Co at 1.81 Å, 1 Zn at 1.97 Å
Volume 85.8 Å³ per formula unit, formation energy -1.942 eV/atom

* * *

# Crystal structures (±3 kJ/mol per atom)

ZnCo3P3O13
Space group P-1 (No. 2), 40 atoms in the conventional cell
Cell: a = 6.262 Å, b = 7.461 Å, c = 9.727 Å, α = 100.47 °, β = 92.67 °, γ = 90.64 °
Zn ×2 at 0.1935 0.3737 0.8242
Co ×2 at 0.7331 0.6524 0.7889
Co ×2 at 0.7794 0.1983 0.5740
Co ×1 at 0.5000 0.0000 0.0000
Co ×1 at 0.0000 0.0000 0.0000
P ×2 at 0.7372 0.7855 0.4964
P ×2 at 0.7682 0.2699 0.2440
P ×2 at 0.2613 0.6789 0.1095
O ×2 at 0.2591 0.6314 0.2575
O ×2 at 0.4737 0.1823 0.5736
O ×2 at 0.7922 0.2295 0.3892
O ×2 at 0.4611 0.7914 0.0951
O ×2 at 0.2695 0.3557 0.4103
O ×2 at 0.2524 0.1236 0.1006
O ×2 at 0.9482 0.2175 0.9071
O ×2 at 0.8256 0.9663 0.5900
O ×2 at 0.9559 0.3835 0.2074
O ×2 at 0.4218 0.6104 0.7794
O ×2 at 0.2583 0.4859 0.0227
O ×2 at 0.1040 0.2675 0.6223
O ×2 at 0.2441 0.9119 0.8647
Volume 223.1 Å³ per formula unit, formation energy -3680 kJ/mol

ZnCo2P2O9
Space group Pnma (No. 62), 56 atoms in the conventional cell
Cell: a = 13.827 Å, b = 6.012 Å, c = 7.068 Å
Zn ×4 at 0.2779 0.2500 0.6540
Co ×4 at 0.3793 0.2500 0.1514
Co ×4 at 0.5000 0.5000 0.5000
P ×4 at 0.4333 0.7500 0.1324
P ×4 at 0.2006 0.2500 0.1054
O ×8 at 0.8595 0.9644 0.9027
O ×4 at 0.9903 0.7500 0.1799
O ×4 at 0.4546 0.2500 0.3656
O ×4 at 0.2625 0.2500 0.2871
O ×8 at 0.8605 0.5576 0.3618
O ×4 at 0.5003 0.2500 0.0318
O ×4 at 0.2211 0.7500 0.4467
Volume 146.9 Å³ per formula unit, formation energy -2605 kJ/mol